## Crystal structures (computed, machine-learned potential, ±1.2 kcal/mol per atom)

DyFeCo3Ga
Space group P2/m (No. 10), 6 atoms in the conventional cell
Cell: a = 4.917 Å, b = 3.998 Å, c = 5.014 Å, β = 118.46 °
Dy ×1 at 0.5000 0.0000 0.0000
Ga ×1 at 0.0000 0.5000 0.0000
Fe ×1 at 0.5000 0.5000 0.5000
Co ×2 at 0.8256 0.0000 0.6450
Co ×1 at 0.0000 0.5000 0.5000
Volume 86.6 Å³ per formula unit, formation energy -37 kcal/mol

DyV2Fe5Co5
Space group Imm2 (No. 44), 26 atoms in the conventional cell
Cell: a = 4.681 Å, b = 8.440 Å, c = 8.375 Å
Dy ×2 at 0.0000 0.5000 0.0017
V ×2 at 0.0000 0.5000 0.6399
V ×2 at 0.0000 0.5000 0.3596
Fe ×8 at 0.7493 0.2514 0.2498
Fe ×2 at 0.5000 0.5000 0.7764
Co ×4 at 0.0000 0.2237 0.4991
Co ×2 at 0.5000 0.5000 0.2228
Co ×4 at 0.5000 0.6402 0.5011
Volume 165.4 Å³ per formula unit, formation energy -16 kcal/mol

Dy2CoGa8
Space group P4/mmm (No. 123), 11 atoms in the conventional cell
Cell: a = 4.189 Å, c = 10.949 Å
Dy ×2 at 0.0000 0.0000 0.6934
Ga ×4 at 0.5000 0.0000 0.8827
Ga ×2 at 0.5000 0.0000 0.5000
Ga ×2 at 0.5000 0.5000 0.6956
Co ×1 at 0.0000 0.0000 0.0000
Volume 192.2 Å³ per formula unit, formation energy -144 kcal/mol

* * *

DyCo4Ga
Space group Cmmm (No. 65), 12 atoms in the conventional cell
Cell: a = 4.897 Å, b = 8.723 Å, c = 4.002 Å
Dy ×2 at 0.0000 0.0000 0.5000; neighbours 14 Co at 2.80–3.20 Å, 4 Ga at 3.16 Å, 2 Dy at 4.00 Å
Ga ×2 at 0.0000 0.5000 0.0000; neighbours 8 Co at 2.50–2.54 Å, 4 Dy at 3.16 Å
Co ×4 at 0.0000 0.3206 0.5000; neighbours 7 Co at 2.43–3.13 Å, 2 Ga at 2.54 Å, 3 Dy at 2.80–2.91 Å
Co ×4 at 0.7500 0.2500 0.0000; neighbours 6 Co at 2.43–2.45 Å, 2 Ga at 2.50 Å, 4 Dy at 3.20 Å
Volume 85.5 Å³ per formula unit, formation energy -36 kcal/mol

DyCoGa5
Space group P4/mmm (No. 123), 7 atoms in the conventional cell
Cell: a = 4.175 Å, c = 6.750 Å
Dy ×1 at 0.5000 0.5000 0.0000; neighbours 12 Ga at 2.95 Å, 2 Co at 3.38 Å, 4 Dy at 4.17 Å
Ga ×1 at 0.0000 0.0000 0.0000; neighbours 4 Dy at 2.95 Å, 8 Ga at 2.95 Å
Ga ×4 at 0.0000 0.5000 0.6905; neighbours 2 Co at 2.45 Å, 7 Ga at 2.57–2.95 Å, 2 Dy at 2.95 Å
Co ×1 at 0.5000 0.5000 0.5000; neighbours 8 Ga at 2.45 Å, 2 Dy at 3.38 Å
Volume 117.7 Å³ per formula unit, formation energy -87 kcal/mol
Same arrangement of atoms: PrRhIn5, YbCoIn5, ErRhIn5, CeCoIn5

Dy6Co2Ga
Space group Immm (No. 71), 36 atoms in the conventional cell
Cell: a = 9.147 Å, b = 9.410 Å, c = 9.858 Å
Dy ×8 at 0.5000 0.3030 0.7393; neighbours 2 Co at 2.72–3.19 Å, 2 Ga at 3.00–3.17 Å, 12 Dy at 3.40–4.72 Å
Dy ×8 at 0.1906 0.5000 0.1746; neighbours 3 Co at 2.70–2.88 Å, 1 Ga at 3.31 Å, 10 Dy at 3.40–3.65 Å
Dy ×8 at 0.7197 0.1824 0.0000; neighbours 3 Co at 2.88–2.96 Å, 2 Ga at 3.09–3.60 Å, 10 Dy at 3.43–4.02 Å
Ga ×2 at 0.0000 0.0000 0.0000; neighbours 8 Dy at 3.00–3.09 Å, 2 Co at 3.20 Å
Ga ×2 at 0.5000 0.5000 0.0000; neighbours 12 Dy at 3.17–3.60 Å
Co ×4 at 0.5000 0.1600 0.5000; neighbours 8 Dy at 2.72–2.96 Å, 1 Co at 3.01 Å, 1 Ga at 3.20 Å
Co ×4 at 0.5000 0.0000 0.8843; neighbours 1 Co at 2.28 Å, 8 Dy at 2.70–3.19 Å
Volume 212.1 Å³ per formula unit, formation energy -62 kcal/mol

DyCo3Ga2
Space group P6/mmm (No. 191), 18 atoms in the conventional cell
Cell: a = 8.905 Å, c = 3.865 Å
Dy ×1 at 0.0000 0.0000 0.0000; neighbours 6 Co at 2.82 Å, 12 Ga at 3.39 Å, 2 Dy at 3.87 Å
Dy ×2 at 0.6667 0.3333 0.5000; neighbours 12 Co at 3.02–3.22 Å, 6 Ga at 3.06 Å, 2 Dy at 3.87 Å
Ga ×6 at 0.6866 0.6866 0.5000; neighbours 6 Co at 2.42–2.55 Å, 2 Ga at 2.79 Å, 4 Dy at 3.06–3.39 Å
Co ×3 at 0.5000 0.5000 0.0000; neighbours 4 Co at 2.45 Å, 4 Ga at 2.55 Å, 4 Dy at 3.22 Å
Co ×6 at 0.8169 0.1831 0.0000; neighbours 4 Ga at 2.42 Å, 4 Co at 2.45–2.82 Å, 3 Dy at 2.82–3.02 Å
Volume 88.5 Å³ per formula unit, formation energy -55 kcal/mol
Same arrangement of atoms: HoCo3Ga2, LaCo3Ga2, PrCo3Ga2, TmNi3Ga2